Relaxed crystal structures (calculated, machine-learned potential, ±0.05 eV per atom)

### FeH24C2N6S2O14
Space group P2_1/c (No. 14), 98 atoms in the conventional cell
Cell: a = 9.932 Å, b = 7.561 Å, c = 11.979 Å, β = 96.81 °
Fe ×2; neighbours 6 O at 2.10–2.12 Å
H ×4; neighbours 1 O at 0.98 Å
H ×4; neighbours 1 O at 0.97 Å
H ×4; neighbours 1 O at 0.98 Å
H ×4; neighbours 1 O at 0.98 Å
H ×4; neighbours 1 O at 0.98 Å
H ×4; neighbours 1 O at 0.97 Å
H ×4; neighbours 1 N at 1.01 Å
H ×4; neighbours 1 N at 1.01 Å
H ×4; neighbours 1 N at 1.01 Å
H ×4; neighbours 1 N at 1.01 Å
H ×4; neighbours 1 N at 1.01 Å
H ×4; neighbours 1 N at 1.01 Å
C ×4; neighbours 3 N at 1.32 Å
S ×4; neighbours 4 O at 1.47 Å
N ×4; neighbours 2 H at 1.01 Å, 1 C at 1.32 Å
N ×4; neighbours 2 H at 1.01 Å, 1 C at 1.34 Å
N ×4; neighbours 2 H at 1.01 Å, 1 C at 1.33 Å
O ×4; neighbours 2 H at 0.97 Å, 1 Fe at 2.10 Å
O ×4; neighbours 2 H at 0.97 Å, 1 Fe at 2.12 Å
O ×4; neighbours 2 H at 0.98 Å, 1 Fe at 2.12 Å
O ×4; neighbours 1 S at 1.47 Å
O ×4; neighbours 1 S at 1.47 Å
O ×4; neighbours 1 S at 1.47 Å
O ×4; neighbours 1 S at 1.49 Å
Volume 446.6 Å³ per formula unit, formation energy -45.13 eV per formula unit

### FeH8C4N6S4
Space group P-1 (No. 2), 23 atoms in the conventional cell
Cell: a = 3.839 Å, b = 7.496 Å, c = 10.089 Å, α = 83.99 °, β = 81.44 °, γ = 76.17 °
Fe ×1; neighbours 2 N at 2.06 Å, 4 S at 2.59–2.62 Å
H ×2; neighbours 1 N at 1.01 Å
H ×2; neighbours 1 N at 1.01 Å
H ×2; neighbours 1 N at 1.01 Å
H ×2; neighbours 1 N at 1.01 Å
C ×2; neighbours 1 N at 1.18 Å, 1 S at 1.62 Å
C ×2; neighbours 2 N at 1.32 Å, 1 S at 1.74 Å
S ×2; neighbours 1 C at 1.62 Å
S ×2; neighbours 1 C at 1.74 Å, 2 Fe at 2.59–2.62 Å
N ×2; neighbours 1 C at 1.18 Å, 1 Fe at 2.06 Å
N ×2; neighbours 2 H at 1.01 Å, 1 C at 1.32 Å
N ×2; neighbours 2 H at 1.01 Å, 1 C at 1.32 Å
Volume 278.1 Å³ per formula unit, formation energy -2.69 eV per formula unit

### Fe3H16C4N4Se4
Space group C2/c (No. 15), 124 atoms in the conventional cell
Cell: a = 16.993 Å, b = 7.719 Å, c = 11.753 Å, β = 122.99 °
Fe ×4; neighbours 4 N at 2.02 Å, 2 Se at 2.52 Å
Fe ×8; neighbours 4 Se at 2.36–2.42 Å
H ×8; neighbours 1 N at 1.02 Å
H ×8; neighbours 1 N at 1.02 Å
H ×8; neighbours 1 C at 1.09 Å
H ×8; neighbours 1 C at 1.09 Å
H ×8; neighbours 1 C at 1.09 Å
H ×8; neighbours 1 N at 1.02 Å
H ×8; neighbours 1 C at 1.09 Å
H ×8; neighbours 1 N at 1.02 Å
C ×8; neighbours 2 H at 1.09 Å, 1 N at 1.48 Å, 1 C at 1.51 Å
C ×8; neighbours 2 H at 1.09 Å, 1 N at 1.48 Å, 1 C at 1.51 Å
Se ×8; neighbours 3 Fe at 2.41–2.52 Å
Se ×8; neighbours 2 Fe at 2.36 Å
N ×8; neighbours 2 H at 1.02 Å, 1 C at 1.48 Å, 1 Fe at 2.03 Å
N ×8; neighbours 2 H at 1.02 Å, 1 C at 1.48 Å, 1 Fe at 2.02 Å
Volume 323.3 Å³ per formula unit, formation energy -7.21 eV per formula unit

### FeSn4H24C8N2Se10
Space group I-4 (No. 82), 98 atoms in the conventional cell
Cell: a = 9.809 Å, c = 15.226 Å
Fe ×2; neighbours 4 Se at 2.46 Å
Sn ×8; neighbours 4 Se at 2.47–2.55 Å
H ×8; neighbours 1 C at 1.09 Å
H ×8; neighbours 1 C at 1.09 Å
H ×8; neighbours 1 C at 1.09 Å
H ×8; neighbours 1 C at 1.09 Å
H ×8; neighbours 1 C at 1.09 Å
H ×8; neighbours 1 C at 1.09 Å
C ×8; neighbours 3 H at 1.09 Å, 1 N at 1.49 Å
C ×8; neighbours 3 H at 1.09 Å, 1 N at 1.49 Å
Se ×8; neighbours 2 Sn at 2.52–2.55 Å
Se ×4; neighbours 2 Sn at 2.54 Å
Se ×8; neighbours 1 Fe at 2.46 Å, 1 Sn at 2.47 Å
N ×2; neighbours 4 C at 1.49 Å
N ×2; neighbours 4 C at 1.49 Å
Volume 732.5 Å³ per formula unit, formation energy -11.65 eV per formula unit

### Na3FeH10C6O17
Space group C2/c (No. 15), 296 atoms in the conventional cell
Cell: a = 17.294 Å, b = 12.576 Å, c = 14.823 Å, β = 100.77 °
Na ×4; neighbours 8 O at 2.43–2.70 Å
Na ×4; neighbours 8 O at 2.36–3.01 Å
Na ×8; neighbours 6 O at 2.36–2.45 Å
Na ×8; neighbours 6 O at 2.31–2.66 Å
Fe ×8; neighbours 6 O at 1.99–2.02 Å
H ×8; neighbours 1 O at 0.97 Å
H ×8; neighbours 1 O at 0.97 Å
H ×8; neighbours 1 O at 0.98 Å
H ×8; neighbours 1 O at 0.97 Å
H ×8; neighbours 1 O at 0.96 Å
H ×8; neighbours 1 O at 0.97 Å
H ×8; neighbours 1 O at 0.97 Å
H ×8; neighbours 1 O at 0.97 Å
H ×8; neighbours 1 O at 0.97 Å
H ×8; neighbours 1 O at 0.97 Å
C ×8; neighbours 2 O at 1.22–1.29 Å, 1 C at 1.55 Å
C ×8; neighbours 2 O at 1.23–1.28 Å, 1 C at 1.55 Å
C ×8; neighbours 2 O at 1.23–1.28 Å, 1 C at 1.55 Å
C ×8; neighbours 2 O at 1.22–1.29 Å, 1 C at 1.55 Å
C ×8; neighbours 2 O at 1.22–1.28 Å, 1 C at 1.55 Å
C ×8; neighbours 2 O at 1.23–1.28 Å, 1 C at 1.55 Å
O ×8; neighbours 1 C at 1.29 Å, 1 Fe at 2.02 Å
O ×8; neighbours 1 C at 1.28 Å, 1 Fe at 2.01 Å
O ×8; neighbours 1 C at 1.22 Å, 3 Na at 2.42–3.01 Å
O ×8; neighbours 1 C at 1.23 Å, 2 Na at 2.36–2.70 Å
O ×8; neighbours 1 C at 1.29 Å, 1 Fe at 2.01 Å, 1 Na at 2.45 Å
O ×8; neighbours 1 C at 1.28 Å, 1 Fe at 2.01 Å
O ×8; neighbours 1 C at 1.22 Å, 2 Na at 2.36–2.40 Å
O ×8; neighbours 1 C at 1.23 Å, 1 Na at 2.43 Å
O ×8; neighbours 1 C at 1.28 Å, 1 Fe at 2.02 Å
O ×8; neighbours 1 C at 1.28 Å, 1 Fe at 1.99 Å, 1 Na at 2.66 Å
O ×8; neighbours 1 C at 1.22 Å, 1 Na at 2.50 Å
O ×8; neighbours 1 C at 1.23 Å, 2 Na at 2.43–2.49 Å
O ×8; neighbours 2 H at 0.97 Å, 2 Na at 2.31–2.42 Å
O ×8; neighbours 2 H at 0.97 Å, 2 Na at 2.42 Å
O ×8; neighbours 2 H at 0.96 Å, 2 Na at 2.40–2.42 Å
O ×8; neighbours 2 H at 0.97 Å, 1 Na at 2.32 Å
O ×8; neighbours 2 H at 0.97 Å
Volume 395.9 Å³ per formula unit, formation energy -50.95 eV per formula unit

### NaFeH2C2PO6
Space group Pbca (No. 61), 104 atoms in the conventional cell
Cell: a = 9.697 Å, b = 10.782 Å, c = 10.194 Å
Na ×8; neighbours 7 O at 2.31–3.05 Å
Fe ×8; neighbours 6 O at 2.01–2.26 Å
P ×8; neighbours 3 O at 1.51–1.53 Å, 1 C at 1.84 Å
H ×8; neighbours 1 O at 0.99 Å
H ×8; neighbours 1 C at 1.09 Å
C ×8; neighbours 2 O at 1.25 Å, 1 C at 1.52 Å
C ×8; neighbours 1 H at 1.09 Å, 1 O at 1.43 Å, 1 C at 1.52 Å, 1 P at 1.84 Å
O ×8; neighbours 1 P at 1.53 Å, 1 Fe at 2.01 Å, 1 Na at 2.34 Å
O ×8; neighbours 1 P at 1.52 Å, 1 Fe at 2.18 Å, 2 Na at 2.32–2.92 Å
O ×8; neighbours 1 P at 1.51 Å, 1 Fe at 2.07 Å, 1 Na at 2.31 Å
O ×8; neighbours 1 H at 0.99 Å, 1 C at 1.43 Å, 1 Fe at 2.26 Å, 1 Na at 2.44 Å
O ×8; neighbours 1 C at 1.25 Å, 1 Fe at 2.17 Å, 1 Na at 2.40 Å
O ×8; neighbours 1 C at 1.26 Å, 1 Fe at 2.12 Å, 1 Na at 3.05 Å
Volume 133.2 Å³ per formula unit, formation energy -20.03 eV per formula unit